Median bond lengths in relaxed crystals (calculated, machine-learned potential)

- Cr(IV)–N: neighbours 3, average length, median 1.74 Å, average length, middle 80% 1.73–1.79 Å, crystals 4, example Ca4CrN4
- Cr(IV)–N: neighbours 4, average length, median 1.86 Å, average length, middle 80% 1.75–1.89 Å, crystals 8, example Cr3N4

bond  neighbours  average length, median (Å)  average length, middle 80% (Å)  crystals  example
Pb–N  1           2.38                        2.21–2.50                       10        Pb2MnN2
Pb–N  2           2.33                        2.22–2.69                       27        Pb3W3N5
Pb–N  3           2.35                        2.30–2.42                       54        Pb4RuN4
Pb–N  4           2.20                        2.17–2.68                       13        ZnPbN2
Pb–N  6           2.62                        2.35–3.09                       5         Co2PbN2

| bond | neighbours | average length, median (Å) | average length, middle 80% (Å) | crystals | example |
| --- | --- | --- | --- | --- | --- |
| Re(IV)–N | 4 | 1.94 | 1.93–1.98 | 4 | SrReN2 |

bond      neighbours  average length, median (Å)  average length, middle 80% (Å)  crystals  example
W(III)–O  6           2.11                        2.09–2.12                       36        KMg6WO8

Ho–F: neighbours 6; average length, median 2.16 Å; average length, middle 80% 2.15–2.17 Å; crystals 4; example Rb3HoF6. Ho–F: neighbours 8; average length, median 2.27 Å; average length, middle 80% 2.26–2.31 Å; crystals 10; example Na2Ca9NdY5HoF41.

bond	neighbours	average length, median (Å)	average length, middle 80% (Å)	crystals	example
Ho(III)–F	6	2.16	2.15–2.17	4	Rb3HoF6
Ho(III)–F	8	2.27	2.26–2.33	9	NaHoF4